# Crystal structures (calculated, from a machine-learned potential, ±5 kJ/mol per atom)

CuN2S2O14
Space group P2_1/c (No. 14), 38 atoms in the conventional cell
Cell: a = 7.616 Å, b = 8.273 Å, c = 8.791 Å, β = 107.95 °
Cu ×2 at 0.0000 0.5000 0.0000; neighbours 4 O at 1.94 Å
S ×4 at 0.9617 0.7395 0.7229; neighbours 4 O at 1.43–1.53 Å
N ×4 at 0.2824 0.0137 0.9657; neighbours 1 O at 1.10 Å
O ×4 at 0.4108 0.0620 0.6226; neighbours 1 O at 1.21 Å
O ×4 at 0.7863 0.7998 0.7247; neighbours 1 S at 1.43 Å
O ×4 at 0.0722 0.6658 0.8756; neighbours 1 S at 1.48 Å, 1 Cu at 1.94 Å
O ×4 at 0.9363 0.6153 0.5896; neighbours 1 S at 1.53 Å
O ×4 at 0.2837 0.9285 0.0625; neighbours 1 N at 1.10 Å
O ×4 at 0.0846 0.6369 0.1871; neighbours 1 S at 1.48 Å, 1 Cu at 1.94 Å
O ×4 at 0.5018 0.6817 0.8860; neighbours 1 O at 1.21 Å
Volume 263.4 Å³ per formula unit, formation energy -1253 kJ/mol

---

LiV2F7
Space group P2_1/c (No. 14), 40 atoms in the conventional cell
Cell: a = 12.652 Å, b = 4.919 Å, c = 7.267 Å, β = 95.14 °
Li ×4 at 0.4190 0.7586 0.6745; neighbours 5 F at 1.89–2.18 Å
V ×4 at 0.3200 0.2451 0.8572; neighbours 6 F at 1.86–1.99 Å
V ×4 at 0.1067 0.7515 0.7830; neighbours 6 F at 1.91–1.96 Å
F ×4 at 0.3887 0.9293 0.9419; neighbours 1 V at 1.86 Å, 2 Li at 1.93–2.18 Å
F ×4 at 0.4464 0.4289 0.8176; neighbours 1 V at 1.88 Å, 2 Li at 1.89–1.94 Å
F ×4 at 0.3239 0.0871 0.6065; neighbours 2 V at 1.99 Å, 1 Li at 2.05 Å
F ×4 at 0.1836 0.0687 0.8743; neighbours 2 V at 1.92–1.95 Å
F ×4 at 0.2406 0.5589 0.7574; neighbours 2 V at 1.95–1.96 Å
F ×4 at 0.1073 0.6212 0.0328; neighbours 2 V at 1.92 Å
F ×4 at 0.0273 0.4401 0.6950; neighbours 2 V at 1.91–1.95 Å
Volume 112.6 Å³ per formula unit, formation energy -3070 kJ/mol

---

Li2VSi6O15
Space group Cc (No. 9), 96 atoms in the conventional cell
Cell: a = 12.749 Å, b = 7.095 Å, c = 15.035 Å, β = 106.73 °
Li ×4 at 0.0995 0.2349 0.9323; neighbours 4 O at 1.97–2.41 Å
Li ×4 at 0.2008 0.8492 0.8454; neighbours 3 O at 1.86–2.02 Å
V ×4 at 0.0477 0.7279 0.9097; neighbours 6 O at 1.78–2.15 Å
Si ×4 at 0.0999 0.4631 0.7451; neighbours 4 O at 1.58–1.63 Å
Si ×4 at 0.0551 0.9839 0.5716; neighbours 4 O at 1.59–1.66 Å
Si ×4 at 0.2635 0.0931 0.5522; neighbours 4 O at 1.60–1.64 Å
Si ×4 at 0.3276 0.3226 0.7426; neighbours 4 O at 1.60–1.62 Å
Si ×4 at 0.0069 0.0827 0.7561; neighbours 4 O at 1.61–1.62 Å
Si ×4 at 0.9884 0.5738 0.5377; neighbours 4 O at 1.60–1.64 Å
O ×4 at 0.0422 0.4815 0.9566; neighbours 1 Si at 1.61 Å, 1 V at 1.89 Å, 1 Li at 1.97 Å
O ×4 at 0.0716 0.0018 0.8568; neighbours 1 Si at 1.61 Å, 2 Li at 1.98–2.02 Å, 1 V at 2.15 Å
O ×4 at 0.0666 0.0073 0.6808; neighbours 2 Si at 1.61 Å
O ×4 at 0.1098 0.6408 0.8103; neighbours 1 Si at 1.58 Å, 1 Li at 1.86 Å, 1 V at 1.98 Å
O ×4 at 0.0683 0.5221 0.6377; neighbours 2 Si at 1.60 Å
O ×4 at 0.2015 0.7679 0.9701; neighbours 1 Si at 1.60 Å, 1 V at 1.93 Å, 1 Li at 1.96 Å
O ×4 at 0.2155 0.3504 0.7687; neighbours 2 Si at 1.60–1.62 Å
O ×4 at 0.1766 0.9275 0.5604; neighbours 2 Si at 1.64 Å, 1 Li at 2.22 Å
O ×4 at 0.3095 0.1911 0.6526; neighbours 2 Si at 1.60 Å
O ×4 at 0.4133 0.2250 0.8314; neighbours 1 Si at 1.62 Å, 1 V at 1.78 Å
O ×4 at 0.8789 0.0226 0.7242; neighbours 2 Si at 1.62 Å
O ×4 at 0.8651 0.4972 0.5244; neighbours 2 Si at 1.62 Å
O ×4 at 0.0125 0.3106 0.7625; neighbours 2 Si at 1.62 Å
O ×4 at 0.9797 0.8039 0.5290; neighbours 2 Si at 1.62–1.64 Å, 1 Li at 2.41 Å
O ×4 at 0.0141 0.1720 0.5145; neighbours 1 Si at 1.59 Å, 1 V at 1.89 Å
Volume 325.6 Å³ per formula unit, formation energy -6785 kJ/mol

---

Ba4Cu8P15
Space group Pbcn (No. 60), 216 atoms in the conventional cell
Cell: a = 14.048 Å, b = 10.052 Å, c = 27.925 Å
Ba ×4 at 0.5000 0.0000 0.0000; neighbours 8 Cu at 3.16–3.36 Å, 12 P at 3.21–3.31 Å
Ba ×4 at 0.5000 0.4932 0.2500; neighbours 14 P at 3.15–3.31 Å, 6 Cu at 3.19–3.29 Å
Ba ×8 at 0.8791 0.5066 0.1842; neighbours 16 P at 3.27–3.94 Å, 8 Cu at 3.28–3.95 Å, 2 Ba at 5.00 Å
Ba ×8 at 0.6254 0.4900 0.0582; neighbours 8 Cu at 3.25–3.98 Å, 16 P at 3.30–3.93 Å, 2 Ba at 4.80–5.01 Å
Ba ×8 at 0.7488 0.2460 0.3760; neighbours 15 P at 3.33–3.89 Å, 9 Cu at 3.34–3.81 Å, 2 Ba at 5.03 Å
Cu ×8 at 0.6872 0.3142 0.2503; neighbours 4 P at 2.27–2.36 Å, 4 Ba at 3.19–3.80 Å
Cu ×8 at 0.4999 0.1794 0.0927; neighbours 4 P at 2.26–2.37 Å, 4 Ba at 3.16–3.71 Å
Cu ×8 at 0.2164 0.4942 0.0464; neighbours 4 P at 2.32–2.40 Å, 4 Ba at 3.31–3.67 Å
Cu ×8 at 0.4059 0.4961 0.1432; neighbours 4 P at 2.32–2.35 Å, 4 Ba at 3.26–3.89 Å
Cu ×8 at 0.8778 0.4995 0.3097; neighbours 4 P at 2.33–2.35 Å, 4 Ba at 3.42–3.63 Å
Cu ×8 at 0.0545 0.1874 0.0324; neighbours 4 P at 2.34–2.38 Å, 4 Ba at 3.25–3.81 Å
Cu ×8 at 0.1517 0.1177 0.3278; neighbours 4 P at 2.32–2.45 Å, 4 Ba at 3.29–3.95 Å
Cu ×8 at 0.6575 0.8793 0.0775; neighbours 4 P at 2.31–2.43 Å, 4 Ba at 3.28–3.98 Å
P ×8 at 0.0968 0.4931 0.1075; neighbours 1 P at 2.21 Å, 3 Cu at 2.34–2.40 Å, 4 Ba at 3.30–3.74 Å
P ×8 at 0.7474 0.2441 0.1245; neighbours 2 P at 2.21–2.29 Å, 2 Cu at 2.31 Å, 4 Ba at 3.41–3.63 Å
P ×8 at 0.1844 0.3068 0.9994; neighbours 2 P at 2.16–2.26 Å, 2 Cu at 2.34–2.37 Å, 4 Ba at 3.24–3.73 Å
P ×8 at 0.5040 0.3115 0.1582; neighbours 2 P at 2.19–2.29 Å, 2 Cu at 2.26–2.35 Å, 4 Ba at 3.15–3.74 Å
P ×8 at 0.0633 0.8068 0.0290; neighbours 2 P at 2.21–2.27 Å, 2 Cu at 2.37–2.38 Å, 4 Ba at 3.30–3.77 Å
P ×8 at 0.6588 0.1209 0.0763; neighbours 2 P at 2.21–2.26 Å, 2 Cu at 2.35–2.43 Å, 4 Ba at 3.27–3.77 Å
P ×8 at 0.6215 0.4903 0.4386; neighbours 1 P at 2.21 Å, 3 Cu at 2.32–2.34 Å, 4 Ba at 3.35–3.60 Å
P ×8 at 0.0547 0.6933 0.2217; neighbours 2 P at 2.21–2.29 Å, 2 Cu at 2.34–2.36 Å, 4 Ba at 3.21–3.89 Å
P ×8 at 0.7121 0.5017 0.2975; neighbours 1 P at 2.20 Å, 3 Cu at 2.33–2.35 Å, 4 Ba at 3.26–3.94 Å
P ×8 at 0.5623 0.7984 0.2811; neighbours 3 P at 2.20–2.46 Å, 1 Cu at 2.33 Å, 4 Ba at 3.31–3.79 Å
P ×8 at 0.6882 0.8131 0.9988; neighbours 2 P at 2.16–2.27 Å, 2 Cu at 2.33 Å, 4 Ba at 3.24–3.75 Å
P ×8 at 0.9998 0.3232 0.0959; neighbours 2 P at 2.20 Å, 2 Cu at 2.34–2.37 Å, 4 Ba at 3.21–3.93 Å
P ×8 at 0.6852 0.6759 0.2517; neighbours 2 P at 2.20–2.27 Å, 2 Cu at 2.27–2.34 Å, 4 Ba at 3.18–3.93 Å
P ×8 at 0.9948 0.1866 0.3424; neighbours 2 P at 2.20 Å, 2 Cu at 2.32–2.35 Å, 4 Ba at 3.23–3.87 Å
P ×8 at 0.6511 0.3740 0.1715; neighbours 2 P at 2.19–2.29 Å, 2 Cu at 2.34–2.45 Å, 4 Ba at 3.28–3.74 Å
Volume 492.9 Å³ per formula unit, formation energy -1496 kJ/mol